Crystal structures (computed, machine-learned potential, ±0.05 eV per atom)

### Na2AuTaF6
Space group P1 (No. 1), 10 atoms in the conventional cell
Cell: a = 5.247 Å, b = 6.357 Å, c = 6.440 Å, α = 69.07 °, β = 68.93 °, γ = 68.72 °
Na ×1 at 0.4490 0.1798 0.1834; neighbours 5 F at 2.26–2.50 Å
Na ×1 at 0.8398 0.5950 0.5866; neighbours 5 F at 2.28–2.85 Å
Ta ×1 at 0.1126 0.8943 0.8946; neighbours 6 F at 1.89–1.92 Å
Au ×1 at 0.4737 0.4479 0.4463
F ×1 at 0.8674 0.2051 0.8405; neighbours 1 Ta at 1.91 Å, 2 Na at 2.42–2.50 Å
F ×1 at 0.8626 0.8465 0.1995; neighbours 1 Ta at 1.92 Å, 2 Na at 2.42 Å
F ×1 at 0.3400 0.5825 0.9581; neighbours 1 Ta at 1.89 Å, 2 Na at 2.42–2.85 Å
F ×1 at 0.8829 0.7985 0.7950; neighbours 1 Ta at 1.90 Å, 1 Na at 2.28 Å
F ×1 at 0.3193 0.0027 0.0044; neighbours 1 Ta at 1.90 Å, 1 Na at 2.26 Å
F ×1 at 0.3526 0.9477 0.5917; neighbours 1 Ta at 1.89 Å, 2 Na at 2.48–2.72 Å
Volume 180.3 Å³ per formula unit, formation energy -25.99 eV per formula unit

### CuFe2P2O10
Space group P2_1 (No. 4), 30 atoms in the conventional cell
Cell: a = 6.759 Å, b = 7.969 Å, c = 6.965 Å, β = 118.18 °
Fe ×2 at 0.7590 0.2217 0.2224; neighbours 6 O at 1.90–2.18 Å
Fe ×2 at 0.7518 0.2756 0.7281; neighbours 6 O at 1.81–2.10 Å
Cu ×2 at 0.5004 0.4999 0.2637; neighbours 6 O at 1.80–2.43 Å
P ×2 at 0.2423 0.4056 0.5041; neighbours 4 O at 1.51–1.57 Å
P ×2 at 0.2415 0.0958 0.9891; neighbours 4 O at 1.51–1.58 Å
O ×2 at 0.1629 0.5106 0.6357; neighbours 1 P at 1.51 Å, 1 Fe at 1.90 Å
O ×2 at 0.1654 0.9836 0.1180; neighbours 1 P at 1.52 Å, 1 Fe at 1.91 Å
O ×2 at 0.0573 0.3071 0.3240; neighbours 1 P at 1.51 Å, 1 Fe at 1.92 Å
O ×2 at 0.0490 0.1954 0.8132; neighbours 1 P at 1.52 Å, 1 Fe at 1.92 Å
O ×2 at 0.3515 0.5377 0.4155; neighbours 1 P at 1.57 Å, 1 Cu at 1.80 Å, 1 Fe at 2.10 Å
O ×2 at 0.3408 0.9682 0.8837; neighbours 1 P at 1.58 Å, 1 Cu at 1.82 Å, 1 Fe at 2.09 Å
O ×2 at 0.4329 0.2866 0.6425; neighbours 1 P at 1.52 Å, 1 Fe at 1.95 Å, 1 Cu at 2.36 Å
O ×2 at 0.4319 0.2127 0.1293; neighbours 1 P at 1.51 Å, 1 Fe at 1.99 Å, 1 Cu at 2.43 Å
O ×2 at 0.7284 0.1399 0.9425; neighbours 1 Cu at 1.90 Å, 2 Fe at 1.91–1.97 Å
O ×2 at 0.7216 0.3592 0.4738; neighbours 2 Fe at 1.81–2.18 Å, 1 Cu at 1.89 Å
Volume 165.3 Å³ per formula unit, formation energy -26.19 eV per formula unit

### BaFeS
Space group P4/nmm (No. 129), 6 atoms in the conventional cell, origin choice 2
Cell: a = 3.855 Å, c = 9.968 Å
Ba ×2 at 0.2500 0.2500 0.2042; neighbours 4 S at 3.13 Å
Fe ×2 at 0.2500 0.7500 0.5000; neighbours 4 S at 2.39 Å
S ×2 at 0.2500 0.2500 0.6424; neighbours 4 Fe at 2.39 Å, 4 Ba at 3.13 Å
Volume 74.1 Å³ per formula unit, formation energy -2.58 eV per formula unit

### DyNbRu2
Space group Fm-3m (No. 225), 16 atoms in the conventional cell
Cell: a = 6.491 Å
Dy ×4 at 0.5000 0.5000 0.5000; neighbours 8 Ru at 2.81 Å, 6 Nb at 3.25 Å, 12 Dy at 4.59 Å
Nb ×4 at 0.5000 0.5000 0.0000; neighbours 8 Ru at 2.81 Å, 6 Dy at 3.25 Å
Ru ×8 at 0.7500 0.7500 0.2500; neighbours 4 Nb at 2.81 Å, 4 Dy at 2.81 Å, 6 Ru at 3.25 Å
Volume 68.4 Å³ per formula unit, formation energy -1.16 eV per formula unit

### CeCuGe
Space group P6_3/mmc (No. 194), 6 atoms in the conventional cell
Cell: a = 4.282 Å, c = 7.897 Å
Ce ×2 at 0.0000 0.0000 0.0000; neighbours 6 Cu at 3.16 Å, 6 Ge at 3.16 Å, 8 Ce at 3.95–4.28 Å
Cu ×2 at 0.3333 0.6667 0.7500; neighbours 3 Ge at 2.47 Å, 6 Ce at 3.16 Å
Ge ×2 at 0.6667 0.3333 0.7500; neighbours 3 Cu at 2.47 Å, 6 Ce at 3.16 Å
Volume 62.7 Å³ per formula unit, formation energy -2.24 eV per formula unit

### Ti2ReOs
Space group P4/mmm (No. 123), 4 atoms in the conventional cell
Cell: a = 3.084 Å, c = 6.193 Å
Ti ×2 at 0.0000 0.0000 0.2489; neighbours 4 Os at 2.67 Å, 4 Re at 2.68 Å, 6 Ti at 3.08–3.11 Å
Re ×1 at 0.5000 0.5000 0.5000; neighbours 8 Ti at 2.68 Å, 4 Re at 3.08 Å, 2 Os at 3.10 Å
Os ×1 at 0.5000 0.5000 0.0000; neighbours 8 Ti at 2.67 Å, 4 Os at 3.08 Å, 2 Re at 3.10 Å
Volume 58.9 Å³ per formula unit, formation energy -2.01 eV per formula unit

* * *

Crystal structures (±5 kJ/mol per atom)

### Na2NiCPO7
Space group P1 (No. 1), 48 atoms in the conventional cell
Cell: a = 8.184 Å, b = 8.242 Å, c = 8.701 Å, α = 91.11 °, β = 90.73 °, γ = 104.75 °
Na ×1 at 0.1317 0.1107 0.7367
Na ×1 at 0.6329 0.6137 0.7589
Na ×1 at 0.8565 0.3793 0.7285
Na ×1 at 0.3658 0.8804 0.7521
Na ×1 at 0.1345 0.6233 0.2553
Na ×1 at 0.3797 0.3805 0.2462
Na ×1 at 0.8504 0.8915 0.2653
Na ×1 at 0.9421 0.2386 0.0910
Ni ×1 at 0.7609 0.0104 0.6474
Ni ×1 at 0.2738 0.5151 0.6549
Ni ×1 at 0.2350 0.9830 0.3444
Ni ×1 at 0.7338 0.4845 0.3467
P ×1 at 0.4868 0.2302 0.5749
P ×1 at 0.9792 0.7376 0.5762
P ×1 at 0.0308 0.2780 0.4183
P ×1 at 0.5114 0.7592 0.4262
C ×1 at 0.2223 0.4752 0.9161
C ×1 at 0.7372 0.9833 0.9197
C ×1 at 0.2715 0.0164 0.0801
C ×1 at 0.7719 0.5204 0.0806
O ×1 at 0.2802 0.0368 0.9406
O ×1 at 0.7943 0.5251 0.9409
O ×1 at 0.3416 0.5917 0.8584
O ×1 at 0.8459 0.0985 0.8408
O ×1 at 0.1316 0.3834 0.8064
O ×1 at 0.6326 0.8802 0.8315
O ×1 at 0.1136 0.6819 0.6685
O ×1 at 0.6142 0.1610 0.6687
O ×1 at 0.4358 0.3587 0.6810
O ×1 at 0.9172 0.8667 0.6746
O ×1 at 0.9502 0.1998 0.5644
O ×1 at 0.4518 0.6896 0.5860
O ×1 at 0.3272 0.0835 0.5388
O ×1 at 0.8258 0.5833 0.5424
O ×1 at 0.1940 0.4197 0.4604
O ×1 at 0.6671 0.9102 0.4622
O ×1 at 0.0448 0.8132 0.4224
O ×1 at 0.5602 0.3051 0.4245
O ×1 at 0.0809 0.1499 0.3105
O ×1 at 0.3721 0.8114 0.3408
O ×1 at 0.9175 0.3600 0.3225
O ×1 at 0.5683 0.6308 0.3266
O ×1 at 0.3703 0.1057 0.1848
O ×1 at 0.8591 0.6237 0.1835
O ×1 at 0.6604 0.4021 0.1476
O ×1 at 0.1548 0.9012 0.1464
O ×1 at 0.1959 0.4515 0.0545
O ×1 at 0.7464 0.9858 0.0609
Volume 141.8 Å³ per formula unit, formation energy -2247 kJ/mol

### BaGa2Sb2
Space group Pnma (No. 62), 40 atoms in the conventional cell
Cell: a = 25.318 Å, b = 4.410 Å, c = 10.236 Å
Ba ×4 at 0.0392 0.2500 0.2220
Ba ×4 at 0.2084 0.7500 0.4491
Ga ×4 at 0.4656 0.7500 0.1025
Ga ×4 at 0.2860 0.2500 0.2968
Ga ×4 at 0.0783 0.2500 0.8226
Ga ×4 at 0.3185 0.2500 0.5330
Sb ×4 at 0.5776 0.7500 0.5258
Sb ×4 at 0.5714 0.7500 0.0197
Sb ×4 at 0.3147 0.7500 0.6879
Sb ×4 at 0.3299 0.7500 0.1962
Volume 142.9 Å³ per formula unit, formation energy -315 kJ/mol

### Cr5Si2N6
Space group C2/c (No. 15), 52 atoms in the conventional cell
Cell: a = 8.284 Å, b = 5.091 Å, c = 13.953 Å, β = 97.03 °
Cr ×4 at 0.5000 0.9959 0.7500
Cr ×8 at 0.6563 0.2158 0.0852
Cr ×8 at 0.1536 0.9834 0.7430
Si ×8 at 0.2939 0.7337 0.5869
N ×8 at 0.6610 0.1436 0.6685
N ×8 at 0.2362 0.9904 0.5105
N ×8 at 0.4752 0.6839 0.6573
Volume 146.0 Å³ per formula unit, formation energy -444 kJ/mol

### RbMg14LaO16
Space group P4/mmm (No. 123), 32 atoms in the conventional cell
Cell: a = 8.719 Å, c = 4.500 Å
Rb ×1 at 0.5000 0.5000 0.0000
La ×1 at 0.0000 0.0000 0.0000
Mg ×2 at 0.0000 0.5000 0.0000
Mg ×4 at 0.0000 0.2694 0.5000
Mg ×4 at 0.5000 0.2491 0.5000
Mg ×4 at 0.2595 0.2595 0.0000
O ×4 at 0.2656 0.0000 0.0000
O ×4 at 0.2216 0.5000 0.0000
O ×4 at 0.2488 0.2488 0.5000
O ×1 at 0.0000 0.0000 0.5000
O ×2 at 0.0000 0.5000 0.5000
O ×1 at 0.5000 0.5000 0.5000
Volume 342.1 Å³ per formula unit, formation energy -8634 kJ/mol
Same arrangement of atoms: SrMg14NiO16, SrMg14FeO16, Mg14YTiO16, SrMg14HfO16

### RbP
Space group C2/m (No. 12), 4 atoms in the conventional cell
Cell: a = 8.410 Å, b = 4.766 Å, c = 4.945 Å, β = 125.18 °
Rb ×2 at 0.0000 0.0000 0.5000
P ×2 at 0.0000 0.5000 0.0000
Volume 81.0 Å³ per formula unit, formation energy 116 kJ/mol

### MgCoNiP2O9
Space group Pnma (No. 62), 56 atoms in the conventional cell
Cell: a = 13.793 Å, b = 6.052 Å, c = 7.034 Å
Mg ×4 at 0.7762 0.2500 0.8551
Co ×4 at 0.8787 0.2500 0.3483
Ni ×4 at 0.0000 0.5000 0.0000
P ×4 at 0.9342 0.7500 0.3649
P ×4 at 0.6986 0.2500 0.3953
O ×8 at 0.3602 0.9634 0.5985
O ×4 at 0.4914 0.7500 0.3216
O ×4 at 0.9505 0.2500 0.1399
O ×4 at 0.7618 0.2500 0.2117
O ×8 at 0.3606 0.5585 0.1381
O ×4 at 0.2774 0.2500 0.9457
O ×4 at 0.5001 0.2500 0.0318
Volume 146.8 Å³ per formula unit, formation energy -2861 kJ/mol